Crystal structure (calculated, ±0.03 eV/atom)

### MnP2O8
Space group Pc (No. 7), 22 atoms in the conventional cell
Cell: a = 7.001 Å, b = 5.736 Å, c = 9.925 Å, β = 132.70 °
Mn ×2 at 0.0257 0.2130 0.5288
P ×2 at 0.7104 0.2565 0.6441
P ×2 at 0.3098 0.8933 0.8795
O ×2 at 0.4396 0.3599 0.4454
O ×2 at 0.5879 0.0027 0.0491
O ×2 at 0.9408 0.3137 0.6654
O ×2 at 0.1123 0.9248 0.8937
O ×2 at 0.7335 0.3038 0.7981
O ×2 at 0.2187 0.9635 0.6980
O ×2 at 0.1816 0.5573 0.0731
O ×2 at 0.7313 0.2129 0.3445
Volume 146.4 Å³ per formula unit, formation energy -1.736 eV/atom

---

Crystal structure (±0.03 eV per atom)

Mn7P6O24
Space group P-1 (No. 2), 37 atoms in the conventional cell
Cell: a = 6.278 Å, b = 8.301 Å, c = 9.078 Å, α = 100.89 °, β = 108.08 °, γ = 103.15 °
Mn ×2 at 0.9370 0.2479 0.4574; neighbours 5 O at 1.87–2.00 Å
Mn ×2 at 0.7327 0.1976 0.7478; neighbours 6 O at 2.05–2.46 Å
Mn ×2 at 0.3701 0.4485 0.1094; neighbours 6 O at 1.82–2.14 Å
Mn ×1 at 0.0000 0.0000 0.0000; neighbours 6 O at 2.17–2.23 Å
P ×2 at 0.8899 0.3887 0.1490; neighbours 4 O at 1.51–1.57 Å
P ×2 at 0.7644 0.8380 0.2273; neighbours 4 O at 1.50–1.57 Å
P ×2 at 0.3935 0.2275 0.3671; neighbours 4 O at 1.52–1.56 Å
O ×2 at 0.8510 0.2166 0.0372; neighbours 1 P at 1.51 Å, 2 Mn at 2.23–2.46 Å
O ×2 at 0.9003 0.3917 0.3190; neighbours 1 P at 1.52 Å, 1 Mn at 1.89 Å
O ×2 at 0.7784 0.0223 0.2874; neighbours 1 P at 1.50 Å, 1 Mn at 2.00 Å
O ×2 at 0.9822 0.7970 0.3354; neighbours 1 P at 1.57 Å, 2 Mn at 1.92–2.14 Å
O ×2 at 0.7756 0.8003 0.0567; neighbours 1 P at 1.55 Å, 2 Mn at 2.12–2.17 Å
O ×2 at 0.6860 0.4658 0.0789; neighbours 1 P at 1.57 Å, 2 Mn at 1.94–2.06 Å
O ×2 at 0.8833 0.4797 0.8409; neighbours 1 P at 1.55 Å, 2 Mn at 1.97–2.20 Å
O ×2 at 0.6337 0.2308 0.4878; neighbours 1 P at 1.56 Å, 2 Mn at 1.98–2.33 Å
O ×2 at 0.7587 0.7395 0.5359; neighbours 1 P at 1.52 Å, 1 Mn at 1.87 Å
O ×2 at 0.5392 0.7185 0.2253; neighbours 1 P at 1.52 Å, 2 Mn at 2.05–2.14 Å
O ×2 at 0.4426 0.3710 0.2878; neighbours 1 P at 1.53 Å, 1 Mn at 1.82 Å
O ×2 at 0.2731 0.0530 0.2381; neighbours 1 P at 1.53 Å, 2 Mn at 2.10–2.19 Å
Volume 420.3 Å³ per formula unit, formation energy -89.14 eV per formula unit